# Relaxed crystal structures (calculated, machine-learned potential, ±0.03 eV per atom)

### LiNi3P4O15
Space group Pc (No. 7), 92 atoms in the conventional cell
Cell: a = 6.146 Å, b = 10.459 Å, c = 17.115 Å, β = 91.99 °
Li ×2 at 0.7255 0.6930 0.5064; neighbours 5 O at 2.04–2.26 Å
Li ×2 at 0.3254 0.0572 0.5857; neighbours 4 O at 1.82–2.18 Å
Ni ×2 at 0.9528 0.2632 0.1458; neighbours 6 O at 1.83–2.07 Å
Ni ×2 at 0.5229 0.7307 0.3509; neighbours 6 O at 1.85–1.90 Å
Ni ×2 at 0.4890 0.7607 0.8402; neighbours 6 O at 1.88–2.16 Å
Ni ×2 at 0.0008 0.2390 0.6538; neighbours 6 O at 1.86–2.06 Å
Ni ×2 at 0.7051 0.0065 0.2509; neighbours 6 O at 1.97–2.30 Å
Ni ×2 at 0.2325 0.5027 0.7476; neighbours 6 O at 1.83–2.09 Å
P ×2 at 0.0174 0.7390 0.3070; neighbours 4 O at 1.52–1.57 Å
P ×2 at 0.9812 0.2423 0.2986; neighbours 4 O at 1.51–1.60 Å
P ×2 at 0.5422 0.0172 0.9415; neighbours 4 O at 1.47–1.61 Å
P ×2 at 0.4550 0.7346 0.6847; neighbours 4 O at 1.50–1.58 Å
P ×2 at 0.3682 0.5224 0.9211; neighbours 4 O at 1.51–1.56 Å
P ×2 at 0.5084 0.2545 0.6995; neighbours 4 O at 1.49–1.58 Å
P ×2 at 0.8319 0.0146 0.0768; neighbours 4 O at 1.50–1.57 Å
P ×2 at 0.1081 0.4784 0.5728; neighbours 4 O at 1.50–1.58 Å
O ×2 at 0.8307 0.7166 0.3613; neighbours 1 P at 1.52 Å, 1 Ni at 1.90 Å
O ×2 at 0.4922 0.1528 0.2440; neighbours 1 P at 1.57 Å, 2 Ni at 1.88–2.01 Å
O ×2 at 0.6449 0.7096 0.6340; neighbours 1 P at 1.50 Å, 1 Ni at 1.92 Å, 1 Li at 2.26 Å
O ×2 at 0.2490 0.5012 0.4988; neighbours 2 P at 1.56–1.58 Å
O ×2 at 0.7546 0.9739 0.9923; neighbours 2 P at 1.57–1.61 Å
O ×2 at 0.3474 0.0253 0.4817; neighbours 1 P at 1.47 Å, 1 Li at 1.82 Å
O ×2 at 0.2198 0.7559 0.3593; neighbours 1 P at 1.52 Å, 1 Ni at 1.89 Å
O ×2 at 0.4832 0.3686 0.7593; neighbours 1 P at 1.58 Å, 2 Ni at 1.89–2.09 Å
O ×2 at 0.5350 0.5878 0.4196; neighbours 1 P at 1.54 Å, 1 Ni at 1.90 Å, 1 Li at 2.16 Å
O ×2 at 0.9417 0.4162 0.0705; neighbours 1 P at 1.50 Å, 1 Li at 2.04 Å, 1 Ni at 2.06 Å
O ×2 at 0.0001 0.6424 0.7376; neighbours 1 P at 1.60 Å, 2 Ni at 1.87–2.05 Å
O ×2 at 0.0326 0.6307 0.2439; neighbours 1 P at 1.57 Å, 2 Ni at 1.86–2.06 Å
O ×2 at 0.9727 0.1469 0.7495; neighbours 1 P at 1.57 Å, 2 Ni at 1.91–2.30 Å
O ×2 at 0.4764 0.3477 0.4274; neighbours 1 P at 1.51 Å, 1 Ni at 1.88 Å
O ×2 at 0.0145 0.3434 0.5663; neighbours 1 P at 1.53 Å, 1 Ni at 1.86 Å
O ×2 at 0.5344 0.8482 0.2672; neighbours 1 P at 1.58 Å, 2 Ni at 1.89–1.99 Å
O ×2 at 0.4406 0.6284 0.7503; neighbours 1 P at 1.58 Å, 2 Ni at 1.83–2.08 Å
O ×2 at 0.2746 0.4899 0.6411; neighbours 1 P at 1.53 Å, 1 Ni at 1.86 Å
O ×2 at 0.6985 0.2696 0.6484; neighbours 1 P at 1.49 Å, 1 Ni at 1.88 Å
O ×2 at 0.9353 0.8650 0.7374; neighbours 1 P at 1.55 Å, 2 Ni at 1.97–2.07 Å
O ×2 at 0.9067 0.8462 0.5631; neighbours 1 P at 1.55 Å, 1 Ni at 1.83 Å, 1 Li at 2.16 Å
O ×2 at 0.6451 0.9985 0.6323; neighbours 1 P at 1.52 Å, 1 Ni at 2.05 Å, 1 Li at 2.18 Å
O ×2 at 0.5844 0.0437 0.3633; neighbours 1 P at 1.51 Å, 2 Ni at 2.12–2.16 Å
O ×2 at 0.0195 0.0712 0.5999; neighbours 1 P at 1.50 Å, 1 Li at 1.91 Å, 1 Ni at 1.99 Å
O ×2 at 0.1859 0.2171 0.3471; neighbours 1 P at 1.51 Å, 1 Ni at 1.88 Å
O ×2 at 0.2545 0.2417 0.1340; neighbours 1 P at 1.50 Å, 1 Ni at 1.89 Å
O ×2 at 0.1971 0.4895 0.3552; neighbours 1 P at 1.52 Å, 1 Ni at 1.86 Å
O ×2 at 0.3106 0.7794 0.1500; neighbours 1 P at 1.50 Å, 1 Ni at 1.92 Å, 1 Li at 2.04 Å
O ×2 at 0.7919 0.7333 0.8504; neighbours 1 P at 1.51 Å, 1 Ni at 1.89 Å
O ×2 at 0.5616 0.8340 0.4384; neighbours 1 P at 1.56 Å, 1 Ni at 1.85 Å, 1 Li at 2.11 Å
Volume 274.9 Å³ per formula unit, formation energy −44.65 eV per formula unit

### Li2NiP5O15
Space group Cc (No. 9), 92 atoms in the conventional cell
Cell: a = 7.639 Å, b = 10.942 Å, c = 13.444 Å, β = 103.07 °
Li ×4 at 0.0019 0.7522 0.7126; neighbours 3 O at 1.84–1.97 Å
Li ×4 at 0.2434 0.4630 0.6227; neighbours 4 O at 1.82–2.17 Å
Ni ×4 at 0.9515 0.1390 0.7767; neighbours 6 O at 1.94–2.30 Å
P ×4 at 0.8337 0.1935 0.5259; neighbours 4 O at 1.48–1.59 Å
P ×4 at 0.8462 0.5386 0.5522; neighbours 4 O at 1.46–1.58 Å
P ×4 at 0.7895 0.4159 0.8299; neighbours 4 O at 1.47–1.61 Å
P ×4 at 0.0272 0.8689 0.5222; neighbours 4 O at 1.46–1.58 Å
P ×4 at 0.1643 0.4026 0.8207; neighbours 4 O at 1.48–1.62 Å
O ×4 at 0.6545 0.5132 0.8065; neighbours 1 P at 1.47 Å, 1 Ni at 2.04 Å
O ×4 at 0.8875 0.6215 0.6395; neighbours 1 P at 1.46 Å, 1 Li at 1.84 Å
O ×4 at 0.6525 0.4858 0.5339; neighbours 2 P at 1.55–1.58 Å
O ×4 at 0.8393 0.3878 0.9506; neighbours 2 P at 1.58–1.61 Å
O ×4 at 0.7523 0.2964 0.7751; neighbours 1 P at 1.50 Å, 1 Li at 1.97 Å, 1 Ni at 2.30 Å
O ×4 at 0.9461 0.7220 0.9756; neighbours 1 P at 1.52 Å
O ×4 at 0.9240 0.1390 0.9165; neighbours 1 P at 1.46 Å, 1 Ni at 1.94 Å
O ×4 at 0.9855 0.4348 0.5681; neighbours 1 P at 1.54 Å, 1 Li at 1.97 Å
O ×4 at 0.9787 0.4686 0.8179; neighbours 2 P at 1.58 Å
O ×4 at 0.9293 0.8685 0.6049; neighbours 1 P at 1.47 Å, 2 Li at 1.82–1.91 Å
O ×4 at 0.1657 0.7600 0.5483; neighbours 2 P at 1.56–1.58 Å
O ×4 at 0.1382 0.2736 0.7871; neighbours 1 P at 1.48 Å, 1 Ni at 2.03 Å
O ×4 at 0.2563 0.4069 0.9418; neighbours 2 P at 1.59–1.62 Å
O ×4 at 0.2679 0.4832 0.7659; neighbours 1 P at 1.49 Å, 1 Li at 1.90 Å, 1 Ni at 2.19 Å
O ×4 at 0.9071 0.1246 0.6213; neighbours 1 P at 1.48 Å, 1 Ni at 2.05 Å, 1 Li at 2.17 Å
Volume 273.7 Å³ per formula unit, formation energy −51.21 eV per formula unit

### Li2NiP4O12
Space group C2/c (No. 15), 76 atoms in the conventional cell
Cell: a = 9.119 Å, b = 14.017 Å, c = 7.511 Å, β = 103.43 °
Li ×8 at 0.3331 0.1484 0.2488; neighbours 4 O at 1.92–2.37 Å
Ni ×4 at 0.5000 0.6286 0.2500; neighbours 6 O at 2.02–2.08 Å
P ×8 at 0.8640 0.0724 0.8269; neighbours 4 O at 1.48–1.59 Å
P ×8 at 0.4029 0.8264 0.3793; neighbours 4 O at 1.48–1.58 Å
O ×8 at 0.8625 0.9661 0.8340; neighbours 1 P at 1.49 Å, 1 Ni at 2.02 Å, 1 Li at 2.37 Å
O ×8 at 0.8540 0.1276 0.9918; neighbours 1 P at 1.48 Å, 1 Ni at 2.08 Å
O ×8 at 0.2676 0.8985 0.3430; neighbours 2 P at 1.57–1.59 Å
O ×8 at 0.3522 0.7284 0.3140; neighbours 1 P at 1.50 Å, 1 Li at 1.99 Å, 1 Ni at 2.08 Å
O ×8 at 0.4791 0.1598 0.0737; neighbours 1 P at 1.48 Å, 2 Li at 1.92–2.08 Å
O ×4 at 0.5000 0.8708 0.2500; neighbours 2 P at 1.58 Å
O ×4 at 0.5000 0.3892 0.2500; neighbours 2 P at 1.58 Å
Volume 233.5 Å³ per formula unit, formation energy −45.69 eV per formula unit